## Relaxed crystal structures (calculated, ±1.5 kcal/mol per atom)

### HfZrMo4
Space group F-43m (No. 216), 24 atoms in the conventional cell
Cell: a = 7.550 Å
Hf ×4 at 0.7500 0.2500 0.2500; neighbours 12 Mo at 3.13 Å, 4 Zr at 3.27 Å
Zr ×4 at 0.0000 0.0000 0.5000; neighbours 12 Mo at 3.13 Å, 4 Hf at 3.27 Å
Mo ×16 at 0.8750 0.8750 0.1250; neighbours 6 Mo at 2.67 Å, 3 Hf at 3.13 Å, 3 Zr at 3.13 Å
Volume 107.6 Å³ per formula unit, formation energy -20 kcal/mol

### Y2AgAu
Space group P4/mmm (No. 123), 4 atoms in the conventional cell
Cell: a = 5.049 Å, c = 3.577 Å
Y ×2 at 0.0000 0.5000 0.5000; neighbours 4 Ag at 3.09 Å, 4 Au at 3.09 Å, 6 Y at 3.57 Å
Ag ×1 at 0.5000 0.5000 0.0000; neighbours 8 Y at 3.09 Å, 2 Ag at 3.58 Å
Au ×1 at 0.0000 0.0000 0.0000; neighbours 8 Y at 3.09 Å
Volume 91.2 Å³ per formula unit, formation energy -54 kcal/mol

### UMn5Al7
Space group Imm2 (No. 44), 26 atoms in the conventional cell
Cell: a = 5.105 Å, b = 8.764 Å, c = 8.745 Å
U ×2 at 0.0000 0.5000 0.0060; neighbours 10 Al at 2.96–3.26 Å, 10 Mn at 3.22–3.40 Å
Mn ×8 at 0.2535 0.7502 0.7486; neighbours 3 Mn at 2.52–2.59 Å, 7 Al at 2.53–2.70 Å, 2 U at 3.30–3.40 Å
Mn ×2 at 0.5000 0.5000 0.2297; neighbours 4 Mn at 2.55 Å, 6 Al at 2.67–2.74 Å, 2 U at 3.22 Å
Al ×2 at 0.0000 0.5000 0.6602; neighbours 4 Mn at 2.66 Å, 5 Al at 2.74–2.88 Å, 1 U at 3.02 Å
Al ×2 at 0.0000 0.5000 0.3440; neighbours 6 Mn at 2.66–2.74 Å, 3 Al at 2.76–2.89 Å, 1 U at 2.96 Å
Al ×4 at 0.5000 0.3443 0.4922; neighbours 5 Mn at 2.62–2.70 Å, 4 Al at 2.73–2.82 Å, 1 U at 3.02 Å
Al ×2 at 0.5000 0.5000 0.7747; neighbours 4 Mn at 2.54 Å, 6 Al at 2.72–2.82 Å, 2 U at 3.26 Å
Al ×4 at 0.0000 0.7892 0.5033; neighbours 5 Mn at 2.53–2.71 Å, 5 Al at 2.72–2.89 Å, 2 U at 3.15 Å
Volume 195.6 Å³ per formula unit, formation energy -76 kcal/mol

### BiW6Cl15
Space group C2/c (No. 15), 176 atoms in the conventional cell
Cell: a = 12.650 Å, b = 13.001 Å, c = 25.592 Å, β = 91.66 °
Bi ×8 at 0.7111 0.9576 0.1083; neighbours 7 Cl at 2.50–3.08 Å
W ×8 at 0.7967 0.0193 0.7999; neighbours 5 Cl at 2.42–2.50 Å, 4 W at 2.60–2.62 Å
W ×8 at 0.7335 0.0626 0.9376; neighbours 5 Cl at 2.45–2.49 Å, 4 W at 2.60–2.61 Å
W ×8 at 0.3723 0.9295 0.1508; neighbours 5 Cl at 2.48–2.49 Å, 4 W at 2.60–2.62 Å
W ×8 at 0.0967 0.0110 0.6110; neighbours 5 Cl at 2.45–2.49 Å, 4 W at 2.60–2.62 Å
W ×8 at 0.7303 0.9036 0.8750; neighbours 5 Cl at 2.47–2.49 Å, 4 W at 2.60 Å
W ×8 at 0.1978 0.1779 0.6375; neighbours 5 Cl at 2.45–2.49 Å, 4 W at 2.60–2.62 Å
Cl ×8 at 0.3159 0.1021 0.4729; neighbours 1 W at 2.45 Å, 1 Bi at 2.81 Å
Cl ×8 at 0.3948 0.3621 0.8282; neighbours 3 W at 2.48 Å
Cl ×8 at 0.5993 0.6621 0.5524; neighbours 3 W at 2.47–2.49 Å
Cl ×8 at 0.8362 0.0138 0.2093; neighbours 1 W at 2.42 Å, 1 Bi at 3.08 Å
Cl ×8 at 0.5720 0.9586 0.9219; neighbours 3 W at 2.47 Å
Cl ×8 at 0.0825 0.9734 0.9225; neighbours 1 W at 2.45 Å, 1 Bi at 2.89 Å
Cl ×8 at 0.6299 0.1477 0.1514; neighbours 1 W at 2.45 Å, 1 Bi at 2.91 Å
Cl ×8 at 0.3924 0.1489 0.9565; neighbours 1 Bi at 2.50 Å
Cl ×8 at 0.6987 0.8182 0.2792; neighbours 3 W at 2.47–2.50 Å
Cl ×8 at 0.6383 0.2209 0.9085; neighbours 3 W at 2.48 Å
Cl ×8 at 0.4592 0.3790 0.3157; neighbours 3 W at 2.46–2.48 Å
Cl ×8 at 0.4413 0.1048 0.8221; neighbours 1 W at 2.48 Å, 1 Bi at 2.78 Å
Cl ×8 at 0.6299 0.0815 0.2903; neighbours 3 W at 2.49 Å
Cl ×8 at 0.1693 0.0975 0.0404; neighbours 3 W at 2.47 Å
Cl ×8 at 0.6721 0.7215 0.8785; neighbours 1 W at 2.48 Å, 1 Bi at 2.77 Å
Volume 525.9 Å³ per formula unit, formation energy -450 kcal/mol